# Isostructural MS, M = Na, K and Rb, P-62m (No. 189) (computed, ±3 kJ/mol per atom)

| compound | a (Å) | c (Å) | volume per formula unit (Å³) | M–S distance (Å) | formation energy (kJ/mol) |
| --- | --- | --- | --- | --- | --- |
| NaS | 7.550 | 5.358 | 44.1 | 2.82 | -199 |
| KS | 8.418 | 5.792 | 59.3 | 3.11 | -217 |
| RbS | 8.783 | 6.014 | 67.0 | 3.24 | -216 |

* * *

# Isostructural KSn2T5, T = Cl, Br and I, I4/mcm (No. 140)

| compound | a (Å) | c (Å) | volume per formula unit (Å³) | formation energy from the elements (kJ/mol) |
| --- | --- | --- | --- | --- |
| KSn2Cl5 | 7.907 | 13.684 | 213.9 | -1122 |
| KSn2Br5 | 8.253 | 14.233 | 242.3 | -885 |
| KSn2I5 | 8.761 | 15.262 | 292.9 | -631 |

* * *

# Isostructural ZTl2Bi, Z = Na, K and Rb, Fm-3m (No. 225) (±0.05 eV per atom)

NaTl2Bi: a 7.756 Å; volume per formula unit 116.6 Å³; Z–Tl distance 3.36 Å; formation energy -0.66 eV per formula unit. KTl2Bi: a 7.970 Å; volume per formula unit 126.6 Å³; Z–Tl distance 3.45 Å; formation energy -0.83 eV per formula unit. RbTl2Bi: a 8.063 Å; volume per formula unit 131.0 Å³; Z–Tl distance 3.49 Å; formation energy -0.77 eV per formula unit.

* * *

# Isostructural KTlQ3, Q = F, Cl, Br and I, Fm-3m (No. 225) (±0.7 kcal/mol per atom)

compound,a (Å),formation energy (kcal/mol)
KTlF3,9.367,-259
KTlCl3,10.953,-159
KTlBr3,11.441,-127
KTlI3,12.149,-93

* * *

# Isostructural TlEO2, E = Sm, Eu, Dy, Ho, Er, Tm and Lu, R-3m (No. 166)

- TlSmO2: a 3.562 Å, c 19.093 Å, volume per formula unit 69.9 Å³, formation energy from the elements -228 kcal/mol
- TlEuO2: a 3.547 Å, c 19.037 Å, volume per formula unit 69.1 Å³, formation energy from the elements -208 kcal/mol
- TlDyO2: a 3.474 Å, c 19.201 Å, volume per formula unit 66.9 Å³, formation energy from the elements -235 kcal/mol
- TlHoO2: a 3.455 Å, c 19.213 Å, volume per formula unit 66.2 Å³, formation energy from the elements -237 kcal/mol
- TlErO2: a 3.438 Å, c 19.222 Å, volume per formula unit 65.6 Å³, formation energy from the elements -238 kcal/mol
- TlTmO2: a 3.420 Å, c 19.240 Å, volume per formula unit 65.0 Å³, formation energy from the elements -238 kcal/mol
- TlLuO2: a 3.387 Å, c 19.210 Å, volume per formula unit 63.6 Å³, formation energy from the elements -238 kcal/mol

* * *

# Isostructural Z12Co6In, Z = La, Pr, Nd and Sm, Im-3 (No. 204) (±5 kJ/mol per atom)

| compound | a (Å) | volume per formula unit (Å³) | Z–Co distance (Å) | formation energy (kJ/mol) |
| --- | --- | --- | --- | --- |
| La12Co6In | 10.199 | 530.4 | 2.81 | -207 |
| Pr12Co6In | 9.915 | 487.3 | 2.72 | -302 |
| Nd12Co6In | 9.858 | 479.0 | 2.71 | -311 |
| Sm12Co6In | 9.758 | 464.5 | 2.69 | -338 |